Coordination of Pb by Br alone, 44 crystal sites (calculated)

| neighbours | share |
| --- | --- |
| 4 | 7% |
| 5 | 5% |
| 6 | 52% |
| 7 | 14% |
| 8 | 23% |

* * *

Coordination of Pb by F alone, 282 crystal sites

neighbours  share
8           38%
9           20%
6           16%
7           15%
10          8%
5           2%
other       1%

* * *

Coordination of Pb by I alone, 73 crystal sites

neighbours,share
6,85%
7,11%
8,4%

* * *

Coordination of Pb by O alone, 2463 crystal sites

neighbours  share
3           4%
4           9%
5           10%
6           27%
7           17%
8           17%
9           8%
10          3%
12          4%
other       1%

* * *

Coordination of Pb by S alone, 386 crystal sites

neighbours,share
8,37%
7,33%
6,23%
9,2%
4,2%
other,3%

* * *

Coordination of Pb by Se alone, 130 crystal sites

| neighbours | share |
| --- | --- |
| 4 | 8% |
| 6 | 33% |
| 7 | 19% |
| 8 | 38% |
| other | 2% |